Crystal structures (computed, ±1.2 kcal/mol per atom)

### TiNbMn2
Space group Imm2 (No. 44), 8 atoms in the conventional cell
Cell: a = 3.033 Å, b = 4.208 Å, c = 8.783 Å
Ti ×2 at 0.0000 0.0000 0.2561; neighbours 8 Mn at 2.60–3.04 Å, 4 Nb at 2.76–2.96 Å, 2 Ti at 3.03 Å
Mn ×2 at 0.5000 0.5000 0.2444; neighbours 6 Mn at 2.58–3.12 Å, 4 Ti at 2.60 Å, 4 Nb at 2.66–3.05 Å
Mn ×2 at 0.0000 0.5000 0.0062; neighbours 6 Mn at 2.58–3.12 Å, 4 Nb at 2.60 Å, 4 Ti at 2.67–3.04 Å
Nb ×2 at 0.5000 0.0000 0.9931; neighbours 8 Mn at 2.60–3.05 Å, 4 Ti at 2.76–2.96 Å, 2 Nb at 3.03 Å
Volume 56.1 Å³ per formula unit, formation energy -8 kcal/mol

### Nd6Mn23
Space group Fm-3m (No. 225), 116 atoms in the conventional cell
Cell: a = 12.574 Å
Nd ×24 at 0.5000 0.0000 0.2037; neighbours 13 Mn at 3.08–3.73 Å, 4 Nd at 3.62 Å
Mn ×4 at 0.0000 0.5000 0.5000; neighbours 8 Mn at 2.62 Å, 6 Nd at 3.73 Å
Mn ×24 at 0.7500 0.7500 0.0000; neighbours 8 Mn at 2.58–2.76 Å, 4 Nd at 3.20 Å
Mn ×32 at 0.1202 0.6202 0.3798; neighbours 10 Mn at 2.62–3.02 Å, 3 Nd at 3.08 Å
Mn ×32 at 0.3233 0.8233 0.1767; neighbours 9 Mn at 2.58–2.74 Å, 3 Nd at 3.16 Å
Volume 496.9 Å³ per formula unit, formation energy 14 kcal/mol
Same arrangement of atoms: Hf6Co23, Y6Fe23, Dy6Fe23, Er6Fe23

### NdMn2
Space group P6_3/mmc (No. 194), 12 atoms in the conventional cell
Cell: a = 5.561 Å, c = 9.076 Å
Nd ×4 at 0.6667 0.3333 0.5617; neighbours 12 Mn at 3.26 Å, 4 Nd at 3.40–3.42 Å
Mn ×2 at 0.0000 0.0000 0.0000; neighbours 6 Mn at 2.77 Å, 6 Nd at 3.26 Å
Mn ×6 at 0.6698 0.8349 0.7500; neighbours 6 Mn at 2.75–2.81 Å, 6 Nd at 3.26 Å
Volume 60.8 Å³ per formula unit, formation energy 2 kcal/mol
Same arrangement of atoms: HfFe2, HfTc2, HoRe2, YbCu2

### Nd18Mn49Ni20
Space group P-3m1 (No. 164), 87 atoms in the conventional cell
Cell: a = 8.839 Å, c = 21.650 Å
Nd ×6 at 0.4689 0.5311 0.2343; neighbours 8 Mn at 3.06–3.11 Å, 5 Ni at 3.18–3.71 Å, 4 Nd at 3.60 Å
Nd ×6 at 0.8031 0.1969 0.9017; neighbours 9 Mn at 3.05–3.69 Å, 4 Ni at 3.17 Å, 4 Nd at 3.61 Å
Nd ×6 at 0.1356 0.8644 0.5677; neighbours 8 Mn at 3.06–3.11 Å, 5 Ni at 3.18–3.71 Å, 4 Nd at 3.59 Å
Mn ×6 at 0.8253 0.6506 0.2937; neighbours 4 Ni at 2.58–2.75 Å, 6 Mn at 2.76–2.97 Å, 3 Nd at 3.06 Å
Mn ×6 at 0.1608 0.3216 0.9597; neighbours 7 Mn at 2.61–3.02 Å, 3 Ni at 2.74 Å, 3 Nd at 3.05 Å
Mn ×6 at 0.4920 0.9841 0.6270; neighbours 4 Ni at 2.58–2.75 Å, 6 Mn at 2.76–2.98 Å, 3 Nd at 3.06 Å
Mn ×2 at 0.0000 0.0000 0.1207; neighbours 7 Mn at 2.61–3.02 Å, 3 Ni at 2.74 Å, 3 Nd at 3.05 Å
Mn ×2 at 0.3333 0.6667 0.7856; neighbours 4 Ni at 2.58–2.75 Å, 6 Mn at 2.76–2.97 Å, 3 Nd at 3.06 Å
Mn ×2 at 0.6667 0.3333 0.4523; neighbours 4 Ni at 2.58–2.75 Å, 6 Mn at 2.76–2.98 Å, 3 Nd at 3.06 Å
Mn ×6 at 0.1003 0.2006 0.2252; neighbours 3 Ni at 2.55 Å, 6 Mn at 2.66–2.76 Å, 3 Nd at 3.11 Å
Mn ×6 at 0.4334 0.8668 0.8914; neighbours 3 Ni at 2.56 Å, 6 Mn at 2.65–2.76 Å, 3 Nd at 3.10 Å
Mn ×6 at 0.7670 0.5339 0.5582; neighbours 3 Ni at 2.56 Å, 6 Mn at 2.66–2.76 Å, 3 Nd at 3.11 Å
Mn ×2 at 0.0000 0.0000 0.3254; neighbours 3 Ni at 2.56 Å, 6 Mn at 2.66–2.76 Å, 3 Nd at 3.11 Å
Mn ×2 at 0.3333 0.6667 0.9914; neighbours 3 Ni at 2.56 Å, 6 Mn at 2.65–2.73 Å, 3 Nd at 3.12 Å
Mn ×2 at 0.6667 0.3333 0.6587; neighbours 3 Ni at 2.56 Å, 6 Mn at 2.66–2.76 Å, 3 Nd at 3.11 Å
Mn ×1 at 0.0000 0.0000 0.0000; neighbours 8 Mn at 2.61 Å, 6 Nd at 3.69 Å
Ni ×6 at 0.1667 0.8333 0.3334; neighbours 8 Mn at 2.55–2.75 Å, 4 Nd at 3.18 Å
Ni ×3 at 0.5000 0.5000 0.0000; neighbours 8 Mn at 2.56–2.74 Å, 4 Nd at 3.17 Å
Ni ×6 at 0.8335 0.6670 0.1668; neighbours 8 Mn at 2.56–2.75 Å, 4 Nd at 3.18 Å
Ni ×3 at 0.5000 0.0000 0.5000; neighbours 8 Mn at 2.56–2.75 Å, 4 Nd at 3.18 Å
Ni ×2 at 0.3333 0.6667 0.6666; neighbours 8 Mn at 2.58 Å, 6 Nd at 3.71 Å
Volume 1464.7 Å³ per formula unit, formation energy -221 kcal/mol

### Nd20Mn20O59
Space group P1 (No. 1), 99 atoms in the conventional cell
Cell: a = 9.248 Å, b = 10.957 Å, c = 12.846 Å, α = 73.74 °, β = 76.00 °, γ = 74.47 °
Nd: neighbours 8 to 9 O at 2.32–3.23 Å
Mn: neighbours 5 to 6 O at 1.90–2.24 Å
O: neighbours 2 Mn at 1.90–2.24 Å, 3 Nd at 2.32–3.23 Å
Volume 1184.2 Å³ per formula unit, formation energy -6820 kcal/mol

### NdMnO3
Space group Pnma (No. 62), 20 atoms in the conventional cell
Cell: a = 5.839 Å, b = 7.511 Å, c = 5.383 Å
Nd ×4 at 0.4267 0.7500 0.5148; neighbours 9 O at 2.34–3.16 Å
Mn ×4 at 0.5000 0.5000 0.0000; neighbours 6 O at 1.92–2.21 Å
O ×4 at 0.0255 0.7500 0.4074; neighbours 2 Mn at 1.95 Å, 3 Nd at 2.34–3.16 Å
O ×8 at 0.1798 0.5464 0.7907; neighbours 2 Mn at 1.92–2.21 Å, 3 Nd at 2.37–2.61 Å
Volume 59.0 Å³ per formula unit, formation energy -346 kcal/mol